# Relaxed crystal structure (calculated, ±3 kJ/mol per atom)

### BiOF
Space group P4/nmm (No. 129), 6 atoms in the conventional cell, origin choice 2
Cell: a = 3.704 Å, c = 6.189 Å
Bi ×2 at 0.2500 0.2500 0.7916
O ×2 at 0.2500 0.7500 0.0000
F ×2 at 0.7500 0.7500 0.6558
Volume 42.5 Å³ per formula unit, formation energy -516 kJ/mol

# Mixtures of solids and their lowest-energy products at 0 K

BiF3 + BeF2: no products of lower energy found

Sb2S3 + Sm2S3: no products of lower energy found

IrBr3 + BBr3: no products of lower energy found

PmN + Cr: no products of lower energy found

CrCl3 + FeCl2: no products of lower energy found

4 TlCl3 + 3 Sn -> 2 SnCl2 + 2 TlCl + Tl2SnCl6
Formation energies (kJ/mol): TlCl3 -313.2; Sn 0.0; SnCl2 -334.0; TlCl -202.5; Tl2SnCl6 -1039.0.
ΔE = 2×(-334.0) + 2×(-202.5) + 1×(-1039.0) − 4×(-313.2) − 3×(0.0) ≈ -859 ± 40 kJ/mol

# Crystal structures of Bi4O5F2 (±1.7 kcal/mol)

1) Pnma, 167.1 Å³ per formula unit, energy above the lowest 0.9 kcal/mol; a = 8.863 Å, b = 8.180 Å, c = 9.221 Å
   Bi: 2 to 4 O at 2.10–2.89 Å, 0 to 2 F at 2.18–2.60 Å
   O: 2 to 3 Bi at 2.10–2.89 Å
   F: 1 to 3 Bi at 2.18–2.60 Å
2) P2_1, 174.3 Å³ per formula unit, energy above the lowest 3.7 kcal/mol; a = 5.755 Å, b = 4.327 Å, c = 14.004 Å, β = 90.8 °
   Bi: 3 to 5 O at 2.07–2.83 Å, 1 F at 2.46–2.78 Å
   O: 3 to 4 Bi at 2.07–2.83 Å
   F: 1 to 3 Bi at 2.46–2.78 Å
3) P2_1, 189.5 Å³ per formula unit, energy above the lowest 0.0 kcal/mol; a = 12.102 Å, b = 5.229 Å, c = 12.105 Å, β = 98.3 °
   Bi: 3 to 6 O at 2.08–2.59 Å, 0 to 3 F at 2.34–2.80 Å
   O: 2 to 4 Bi at 2.08–2.59 Å
   F: 2 to 4 Bi at 2.34–2.80 Å

# Relaxed crystal structures (±3 kJ/mol per atom)

Fe5Bi4O13F
Space group P4_2/mbc (No. 135), 92 atoms in the conventional cell
Cell: a = 8.273 Å, c = 17.987 Å
Fe ×8 at 0.6615 0.6499 0.0000
Fe ×4 at 0.5000 0.0000 0.2500
Fe ×8 at 0.5000 0.0000 0.0800
Bi ×16 at 0.8402 0.8293 0.1567
O ×16 at 0.6253 0.2084 0.5859
O ×16 at 0.6397 0.9176 0.3336
O ×8 at 0.9096 0.3629 0.0000
O ×8 at 0.6737 0.1737 0.7500
O ×4 at 0.5000 0.5000 0.0000
F ×4 at 0.5000 0.5000 0.2500
Volume 307.8 Å³ per formula unit, formation energy -3463 kJ/mol

KBi2F7
Space group C2 (No. 5), 40 atoms in the conventional cell
Cell: a = 7.362 Å, b = 4.245 Å, c = 19.737 Å, β = 92.40 °
K ×4 at 0.8260 0.0024 0.4345
Bi ×4 at 0.6576 0.5476 0.2658
Bi ×4 at 0.1225 0.5987 0.9142
F ×4 at 0.8026 0.9453 0.3024
F ×4 at 0.6514 0.4997 0.3731
F ×4 at 0.0347 0.4449 0.7467
F ×2 at 0.0000 0.5019 0.5000
F ×4 at 0.8115 0.4165 0.9562
F ×4 at 0.7313 0.3418 0.8268
F ×4 at 0.0747 0.9107 0.1266
F ×2 at 0.0000 0.8588 0.0000
Volume 154.1 Å³ per formula unit, formation energy -2371 kJ/mol